Crystal structures of Rh2CuAl (computed, ±0.6 kcal/mol)

A) Fm-3m, 51.5 Å³ per formula unit, relative energy 0.0 kcal/mol; a = 5.907 Å
   Al (0.000, 0.500, 0.500): 8 Rh at 2.56 Å, 6 Cu at 2.95 Å
   Cu (0.000, 0.500, 0.000): 8 Rh at 2.56 Å, 6 Al at 2.95 Å
   Rh (0.250, 0.250, 0.750): 4 Al at 2.56 Å, 4 Cu at 2.56 Å, 6 Rh at 2.95 Å
B) Cm, 52.3 Å³ per formula unit, relative energy 11.6 kcal/mol; a = 9.348 Å, b = 2.789 Å, c = 4.364 Å, β = 113.1 °
   Al (0.874, 0.000, 0.932): 7 Rh at 2.58–2.60 Å, 3 Cu at 2.67–2.78 Å, 2 Al at 2.79 Å
   Cu (0.624, 0.000, 0.317): 7 Rh at 2.56–2.60 Å, 3 Al at 2.67–2.78 Å, 2 Cu at 2.79 Å
   Rh (0.875, 0.500, 0.430): 3 Cu at 2.56–2.60 Å, 4 Al at 2.58–2.60 Å, 6 Rh at 2.69–3.38 Å
   Rh (0.626, 0.500, 0.821): 4 Cu at 2.58–2.60 Å, 3 Al at 2.58 Å, 6 Rh at 2.69–3.38 Å

Crystal structures of Rh2Ga9 (±7 kJ/mol)

1) P2_1/c, 177.2 Å³ per formula unit, energy above the lowest 0.3 kJ/mol; a = 6.369 Å, b = 6.352 Å, c = 8.777 Å, β = 93.6 °
   Ga: 2 Rh at 2.43–2.62 Å, 6 to 10 Ga at 2.70–3.00 Å
   Rh: 9 Ga at 2.43–2.62 Å

2) Pc, 177.1 Å³ per formula unit, energy above the lowest 0.0 kJ/mol; a = 6.374 Å, b = 6.357 Å, c = 8.761 Å, β = 93.9 °
   Ga: 2 Rh at 2.46–2.65 Å, 6 to 10 Ga at 2.66–3.02 Å
   Rh: 9 Ga at 2.46–2.65 Å